Relaxed crystal structures (calculated, from a machine-learned potential, ±0.03 eV/atom)

Na6Ga4Si3S3O24
Space group P1 (No. 1), 120 atoms in the conventional cell
Cell: a = 8.650 Å, b = 8.696 Å, c = 21.512 Å, α = 88.48 °, β = 89.65 °, γ = 61.34 °
Na: neighbours 6 to 9 O at 2.24–3.03 Å
Ga: neighbours 4 to 6 O at 1.79–2.33 Å
Si: neighbours 4 O at 1.59–1.68 Å
S: neighbours 4 O at 1.44–1.51 Å
O: neighbours 0 to 1 Si at 1.59–1.68 Å, 0 to 1 Ga at 1.79–2.33 Å, 0 to 4 Na at 2.24–3.03 Å, 0 to 1 S at 1.44–1.51 Å
Volume 473.1 Å³ per formula unit, formation energy -2.255 eV/atom

---

Na2Ga4Sn4Si3S9O48
Space group P1 (No. 1), 210 atoms in the conventional cell
Cell: a = 8.352 Å, b = 14.436 Å, c = 22.221 Å, α = 89.55 °, β = 89.49 °, γ = 89.83 °
Na: neighbours 5 to 7 O at 2.23–3.00 Å
Ga: neighbours 5 to 6 O at 1.76–2.29 Å
Si: neighbours 4 O at 1.58–1.66 Å
Sn: neighbours 6 O at 1.88–2.28 Å
S: neighbours 4 O at 1.43–1.50 Å
O: neighbours 0 to 1 Si at 1.58–1.66 Å, 0 to 1 Ga at 1.76–2.29 Å, 0 to 2 Na at 2.23–3.00 Å, 0 to 1 Sn at 1.88–2.28 Å, 0 to 1 S at 1.43–1.50 Å
Volume 893.1 Å³ per formula unit, formation energy -1.896 eV/atom

---

Na10Ga4Sn4Si7S5O48
Space group P1 (No. 1), 234 atoms in the conventional cell
Cell: a = 8.688 Å, b = 15.156 Å, c = 21.905 Å, α = 89.64 °, β = 89.44 °, γ = 89.84 °
Na: neighbours 5 to 8 O at 2.20–3.04 Å
Ga: neighbours 5 to 6 O at 1.81–2.32 Å
Si: neighbours 4 O at 1.58–1.67 Å
Sn: neighbours 6 O at 1.90–2.23 Å
S: neighbours 4 O at 1.42–1.50 Å
O: neighbours 0 to 1 S at 1.42–1.50 Å, 0 to 1 Ga at 1.81–2.32 Å, 0 to 3 Na at 2.20–3.04 Å, 0 to 1 Si at 1.58–1.67 Å, 0 to 1 Sn at 1.90–2.23 Å
Volume 961.4 Å³ per formula unit, formation energy -2.246 eV/atom

---

Na6Ga2Ta6Si9S3O48
Space group P1 (No. 1), 222 atoms in the conventional cell
Cell: a = 8.769 Å, b = 15.166 Å, c = 22.051 Å, α = 90.25 °, β = 90.03 °, γ = 90.01 °
Na: neighbours 6 to 8 O at 2.25–3.04 Å
Ta: neighbours 6 O at 1.84–2.27 Å
Ga: neighbours 4 to 6 O at 1.80–2.23 Å
Si: neighbours 4 O at 1.57–1.67 Å
S: neighbours 4 O at 1.44–1.52 Å
O: neighbours 0 to 1 Si at 1.57–1.67 Å, 0 to 1 Ta at 1.84–2.27 Å, 0 to 1 S at 1.44–1.52 Å, 0 to 1 Ga at 1.80–2.23 Å, 0 to 3 Na at 2.25–3.04 Å
Volume 977.5 Å³ per formula unit, formation energy -2.692 eV/atom

---

Na8Ga3TaSi5SO24
Space group P1 (No. 1), 126 atoms in the conventional cell
Cell: a = 8.883 Å, b = 8.895 Å, c = 21.476 Å, α = 89.11 °, β = 89.36 °, γ = 60.06 °
Na: neighbours 6 to 9 O at 2.23–3.04 Å
Ta: neighbours 6 O at 1.86–2.21 Å
Ga: neighbours 4 to 6 O at 1.81–2.30 Å
Si: neighbours 4 O at 1.59–1.68 Å
S: neighbours 4 O at 1.45–1.51 Å
O: neighbours 0 to 1 Si at 1.59–1.68 Å, 0 to 1 Ga at 1.81–2.30 Å, 1 to 4 Na at 2.23–3.04 Å, 0 to 1 S at 1.45–1.51 Å, 0 to 1 Ta at 1.86–2.21 Å
Volume 490.0 Å³ per formula unit, formation energy -2.579 eV/atom

---

Na2Ga2Ta2Si3S3O24
Space group P1 (No. 1), 108 atoms in the conventional cell
Cell: a = 8.518 Å, b = 8.538 Å, c = 22.230 Å, α = 88.89 °, β = 89.83 °, γ = 60.43 °
Na: neighbours 5 to 7 O at 2.23–3.03 Å
Ta: neighbours 6 O at 1.82–2.26 Å
Ga: neighbours 5 to 6 O at 1.79–2.29 Å
Si: neighbours 4 O at 1.56–1.69 Å
S: neighbours 4 O at 1.42–1.53 Å
O: neighbours 0 to 1 Si at 1.56–1.69 Å, 0 to 1 Ga at 1.79–2.29 Å, 0 to 1 S at 1.42–1.53 Å, 0 to 1 Na at 2.23–3.03 Å, 0 to 1 Ta at 1.82–2.26 Å
Volume 468.6 Å³ per formula unit, formation energy -2.364 eV/atom